# Lowest-energy products of mixtures of solids, 0 K (calculated, machine-learned potential)

3 WBr4 + 2 Tc -> 2 TcBr3 + 3 WBr2   -0.41 ± 0.3 eV
TcI4 + 2 Cd -> Tc + 2 CdI2   -3.66 ± 0.14 eV
PdF2 + IrF3: no products of lower energy found
Bi2S3 + Ag: no products of lower energy found
WCl6 + PtCl2: no products of lower energy found
Yb2Se3 + Lu2Se3: no products of lower energy found
MgBr2 + 2 K -> Mg + 2 KBr   -2.71 ± 0.1 eV
NdCl3 + Mo: no products of lower energy found


WBr4 + SrBr2: no products of lower energy found
Au2O3 + BeO: no products of lower energy found
ThI4 + Bi: no products of lower energy found
Cr2O3 + B2O3 ⟶ 2 CrBO3   -10 ± 4 kcal/mol
P2Se5 + 2 K2Se ⟶ Se + 2 K2PSe3   -83 ± 11 kcal/mol
CaTe + Gd2Te3: no products of lower energy found


# Bromides of W (±3 kJ/mol per atom of the compound)

| compound | Br per W | formation energy per W (kJ/mol) | formation energy per Br (kJ/mol) |
| --- | --- | --- | --- |
| WBr2 | 2.00 | -152 | -76 |
| WBr4 | 4.00 | -250 | -62 |
| WBr5 | 5.00 | -273 | -55 |
| WBr6 | 6.00 | -297 | -50 |

WBr2 + Br2 -> WBr4: -98 ± 10 kJ/mol, or -49 per Br
2 WBr4 + Br2 → 2 WBr5: -47 ± 20 kJ/mol, or -23 per Br
2 WBr5 + Br2 -> 2 WBr6: -48 ± 30 kJ/mol, or -24 per Br


# Lowest-energy products of mixtures of solids, 0 K

WBr6 + 3 Mn ⟶ W + 3 MnBr2
Formation energies (kcal/mol): WBr6 -71.0; Mn 0.0; W 0.0; MnBr2 -91.6.
ΔE = 1×(0.0) + 3×(-91.6) − 1×(-71.0) − 3×(0.0) ≈ -204 ± 5 kcal/mol

3 CuO + Rh ⟶ Cu2O + CuRhO2
Formation energies (kcal/mol): CuO -37; Rh 0; Cu2O -42; CuRhO2 -76.
ΔE = 1×(-42) + 1×(-76) − 3×(-37) − 1×(0) = -7 ± 3 kcal/mol

Ga2O3 + Au2O3: no products of lower energy found

PuTe2 + Sc2Te3: no products of lower energy found


WBr4 + CeBr3: no products of lower energy found
Sc2S3 + Tc: no products of lower energy found
3 TcBr4 + 4 In -> 3 Tc + 4 InBr3   -214 ± 9 kcal/mol
LuBr3 + Pa: no products of lower energy found


WBr6 + CoBr2: no products of lower energy found

AuBr3 + 3 Li → Au + 3 LiBr
Formation energies (eV): AuBr3 −0.409; Li 0.000; Au 0.000; LiBr −3.573.
ΔE = 1×(0.000) + 3×(−3.573) − 1×(−0.409) − 3×(0.000) ≈ −10.31 ± 0.14 eV


WBr6 + 3 Be -> W + 3 BeBr2   -766 ± 19 kJ/mol
Cr2Te3 + IrTe2: no products of lower energy found


# Polymorphs of CuW3Br7 (±7 kJ/mol)

A) Pn-3, 296.8 Å³ per formula unit, energy above the lowest 0.0 kJ/mol; a = 13.342 Å
   Cu: 3 Br at 2.38 Å
   W: 5 Br at 2.60–2.63 Å, 4 W at 2.63 Å
   Br: 1 to 3 W at 2.60–2.63 Å, 0 to 1 Cu at 2.38 Å
B) Pbca, 294.6 Å³ per formula unit, energy above the lowest 0.1 kJ/mol; a = 9.756 Å, b = 15.984 Å, c = 15.114 Å
   Cu: 3 Br at 2.35–2.40 Å
   W: 5 Br at 2.61–2.63 Å, 4 W at 2.62 Å
   Br: 1 to 3 W at 2.61–2.63 Å, 0 to 1 Cu at 2.35–2.40 Å


# Lowest-energy products of mixtures of solids, 0 K

WBr4 + IrBr3: no products of lower energy found
PtTe2 + SnTe: no products of lower energy found


3 WBr4 + 4 Al ⟶ 3 W + 4 AlBr3   -1240 ± 40 kJ/mol
SnF2 + LuF3: no products of lower energy found
Y2Se3 + CeSe2: no products of lower energy found